Relaxed crystal structure (computed, from a machine-learned potential, ±0.7 kcal/mol per atom)

MgSmMoS4
Space group Imma (No. 74), 28 atoms in the conventional cell
Cell: a = 7.552 Å, b = 7.757 Å, c = 10.703 Å
Sm ×4; neighbours 6 S at 2.72–2.76 Å
Mg ×4; neighbours 4 S at 2.41–2.50 Å
Mo ×4; neighbours 6 S at 2.51–2.55 Å
S ×8; neighbours 1 Mg at 2.50 Å, 2 Mo at 2.55 Å, 1 Sm at 2.76 Å
S ×8; neighbours 1 Mg at 2.41 Å, 1 Mo at 2.51 Å, 2 Sm at 2.72 Å
Volume 156.8 Å³ per formula unit, formation energy -228 kcal/mol